# Relaxed crystal structures (computed, from a machine-learned potential, ±0.03 eV/atom)

Sc8Te3
Space group C2/m (No. 12), 88 atoms in the conventional cell
Cell: a = 28.862 Å, b = 3.823 Å, c = 22.322 Å, β = 122.61 °
Sc ×4 at 0.0917 0.5000 0.9109
Sc ×4 at 0.2230 0.5000 0.1025
Sc ×4 at 0.1976 0.5000 0.2542
Sc ×4 at 0.0750 0.5000 0.0696
Sc ×4 at 0.5626 0.0000 0.5536
Sc ×4 at 0.9915 0.0000 0.5870
Sc ×4 at 0.0611 0.0000 0.7854
Sc ×4 at 0.2008 0.0000 0.9695
Sc ×4 at 0.2884 0.0000 0.3667
Sc ×4 at 0.8291 0.5000 0.1563
Sc ×4 at 0.8665 0.5000 0.5632
Sc ×4 at 0.0380 0.5000 0.2133
Sc ×4 at 0.1674 0.0000 0.3476
Sc ×4 at 0.3499 0.5000 0.3102
Sc ×4 at 0.2609 0.5000 0.4571
Sc ×4 at 0.0118 0.0000 0.9325
Te ×4 at 0.2594 0.0000 0.2202
Te ×4 at 0.1050 0.0000 0.1867
Te ×4 at 0.9438 0.0000 0.6737
Te ×4 at 0.0738 0.5000 0.6930
Te ×4 at 0.6299 0.5000 0.5367
Te ×4 at 0.1317 0.0000 0.0316
Volume 259.3 Å³ per formula unit, formation energy -0.760 eV/atom

ScTe
Space group P6_3/mmc (No. 194), 4 atoms in the conventional cell
Cell: a = 4.084 Å, c = 6.913 Å
Sc ×2 at 0.0000 0.0000 0.0000
Te ×2 at 0.3333 0.6667 0.2500
Volume 49.9 Å³ per formula unit, formation energy -1.328 eV/atom

ScTe3
Space group P-1 (No. 2), 8 atoms in the conventional cell
Cell: a = 3.938 Å, b = 8.116 Å, c = 8.287 Å, α = 64.87 °, β = 82.07 °, γ = 86.02 °
Sc ×2 at 0.2487 0.5162 0.7415
Te ×2 at 0.6893 0.7451 0.8289
Te ×2 at 0.7958 0.7493 0.4657
Te ×2 at 0.7551 0.2257 0.8637
Volume 118.7 Å³ per formula unit, formation energy -0.714 eV/atom

Sc3Te
Space group P6_3/mmc (No. 194), 8 atoms in the conventional cell
Cell: a = 6.292 Å, c = 5.092 Å
Sc ×6 at 0.3354 0.1677 0.7500
Te ×2 at 0.6667 0.3333 0.2500
Volume 87.3 Å³ per formula unit, formation energy -0.440 eV/atom
Same arrangement of atoms: PdCd3, Er3Tm, MgAg3, Na3Ag